# Relaxed crystal structures (calculated, ±0.05 eV per atom)

### MgY5
Space group Amm2 (No. 38), 12 atoms in the conventional cell
Cell: a = 5.618 Å, b = 3.625 Å, c = 18.353 Å
Y ×2 at 0.5000 0.5000 0.5005; neighbours 12 Y at 3.49–3.63 Å
Y ×2 at 0.5000 0.0000 0.6713; neighbours 8 Y at 3.48–3.63 Å, 4 Mg at 3.48 Å
Y ×2 at 0.5000 0.5000 0.8329; neighbours 2 Mg at 3.45 Å, 10 Y at 3.48–3.63 Å
Y ×2 at 0.0000 0.0000 0.8849; neighbours 2 Mg at 3.48 Å, 10 Y at 3.48–3.63 Å
Y ×2 at 0.0000 0.0000 0.5549; neighbours 10 Y at 3.49–3.63 Å, 2 Mg at 3.58 Å
Mg ×2 at 0.0000 0.5000 0.7233; neighbours 10 Y at 3.45–3.58 Å
Volume 186.9 Å³ per formula unit, formation energy 0.11 eV per formula unit

### MgY
Space group P-3m1 (No. 164), 4 atoms in the conventional cell
Cell: a = 3.493 Å, c = 10.838 Å
Y ×2 at 0.6667 0.3333 0.8654; neighbours 3 Mg at 3.37 Å, 9 Y at 3.49–3.55 Å
Mg ×2 at 0.3333 0.6667 0.6158; neighbours 9 Mg at 3.22–3.49 Å, 3 Y at 3.37 Å
Volume 57.3 Å³ per formula unit, formation energy 0.09 eV per formula unit
Same arrangement of atoms: MgSn, MgCd, LiMg

### MgY
Space group R-3m (No. 166), 6 atoms in the conventional cell
Cell: a = 3.540 Å, c = 15.941 Å
Y ×3 at 0.0000 0.0000 0.5000; neighbours 6 Mg at 3.35 Å, 6 Y at 3.54 Å
Mg ×3 at 0.6667 0.3333 0.3333; neighbours 6 Y at 3.35 Å
Volume 57.7 Å³ per formula unit, formation energy 0.03 eV per formula unit
Same arrangement of atoms: ThHg, HgTl

### MgY
Space group Cm (No. 8), 12 atoms in the conventional cell
Cell: a = 13.179 Å, b = 3.642 Å, c = 7.188 Å, β = 105.60 °
Y ×2 at 0.2106 0.5000 0.4009; neighbours 6 Mg at 3.34–3.50 Å, 7 Y at 3.58–3.77 Å
Y ×2 at 0.0077 0.0000 0.5394; neighbours 6 Mg at 3.23–3.67 Å, 7 Y at 3.50–3.77 Å
Y ×2 at 0.1926 0.5000 0.8886; neighbours 7 Mg at 3.27–4.12 Å, 6 Y at 3.50–3.64 Å
Mg ×2 at 0.0235 0.0000 0.0570; neighbours 4 Mg at 3.13–3.15 Å, 6 Y at 3.35–3.67 Å
Mg ×2 at 0.3649 0.0000 0.1963; neighbours 3 Mg at 3.13–3.21 Å, 6 Y at 3.23–3.35 Å
Mg ×2 at 0.3679 0.0000 0.7510; neighbours 3 Mg at 3.15–3.21 Å, 7 Y at 3.25–4.12 Å
Volume 55.4 Å³ per formula unit, formation energy -0.10 eV per formula unit

---

# Relaxed crystal structure (±1.2 kcal/mol per atom)

### Mg3Y2Zn4
Space group P6_3/mmc (No. 194), 36 atoms in the conventional cell
Cell: a = 9.487 Å, c = 9.388 Å
Y ×2 at 0.0000 0.0000 0.7500; neighbours 6 Mg at 3.11 Å, 5 Y at 3.47–4.69 Å
Y ×6 at 0.4219 0.2109 0.7500; neighbours 8 Zn at 3.08–3.40 Å, 6 Mg at 3.23–3.51 Å, 3 Y at 3.47–3.48 Å
Mg ×12 at 0.3279 0.1640 0.0846; neighbours 5 Zn at 2.87–2.90 Å, 3 Mg at 3.11–3.13 Å, 4 Y at 3.11–3.51 Å
Zn ×6 at 0.1330 0.5665 0.7500; neighbours 6 Zn at 2.59–2.88 Å, 4 Mg at 2.88 Å, 2 Y at 3.32 Å
Zn ×4 at 0.6667 0.3333 0.5012; neighbours 6 Zn at 2.74–2.88 Å, 3 Mg at 2.90 Å, 3 Y at 3.08 Å
Zn ×6 at 0.0000 0.5000 0.5000; neighbours 4 Zn at 2.59–2.74 Å, 4 Mg at 2.87 Å, 4 Y at 3.40 Å
Volume 183.0 Å³ per formula unit, formation energy −40 kcal/mol